## Lowest-energy products of mixtures of solids, 0 K (calculated, from a machine-learned potential)

CuTe + WTe2: no products of lower energy found
B2S3 + TiS2: no products of lower energy found
ScF3 + Lu -> Sc + LuF3   -0.32 ± 0.1 eV
ThF4 + PdF2: no products of lower energy found
3 PbTe + 2 Sc -> 3 Pb + Sc2Te3   -5.06 ± 0.3 eV
Eu2O3 + Nb: no products of lower energy found
Co2S3 + 6 Li -> 2 Co + 3 Li2S   -11.31 ± 0.4 eV
SbF5 + Xe: no products of lower energy found


Ce2Se3 + 2 K → 2 CeSe + K2Se   -1.27 ± 0.3 eV
TiCl4 + NdCl3: no products of lower energy found
BiF3 + Pu → Bi + PuF3   -6.97 ± 0.1 eV


ScF3 + TbF3: no products of lower energy found
AuF3 + Cr ⟶ Au + CrF3   -778 ± 10 kJ/mol
RbF + Pu: no products of lower energy found